## Reaction energies between solids at 0 K (computed, from a machine-learned potential)

Ca3N2 + 2 GaCl3 = 3 CaCl2 + 2 GaN
Formation energies (kcal/mol): Ca3N2 −97; GaCl3 −125; CaCl2 −191; GaN −32.
ΔE = 3×(−191) + 2×(−32) − 1×(−97) − 2×(−125) = −290 ± 10 kcal/mol

3 LiCl + GaBr3 = 3 LiBr + GaCl3
Formation energies (kcal/mol): LiCl −98.0; GaBr3 −89.2; LiBr −82.4; GaCl3 −124.8.
ΔE = 3×(−82.4) + 1×(−124.8) − 3×(−98.0) − 1×(−89.2) ≈ 11 ± 1.7 kcal/mol


3 K2Te + 2 LuN ⟶ 2 K3N + Lu2Te3   338 ± 10 kcal/mol
CaBr2 + BaO ⟶ CaO + BaBr2   -38 ± 1.9 kcal/mol
3 SrO + Y2Te3 ⟶ 3 SrTe + Y2O3   -120 ± 8 kcal/mol
2 CsCl + Ag2S ⟶ Cs2S + 2 AgCl   72 ± 4 kcal/mol
3 AgCl + NdI3 ⟶ 3 AgI + NdCl3   -59 ± 1.7 kcal/mol
3 CaO + 2 AlF3 ⟶ 3 CaF2 + Al2O3   -107 ± 5 kcal/mol
3 KI + AlF3 ⟶ 3 KF + AlI3   118 ± 1.7 kcal/mol
3 KF + AlBr3 ⟶ 3 KBr + AlF3   -113 ± 1.7 kcal/mol
3 KBr + LaI3 ⟶ 3 KI + LaBr3   -9 ± 1.7 kcal/mol
Be3N2 + 3 ZnTe ⟶ 3 BeTe + Zn3N2   145 ± 9 kcal/mol


3 BeF2 + 2 ScN -> Be3N2 + 2 ScF3   0.24 ± 0.4 eV
2 Na3N + Al2Te3 -> 3 Na2Te + 2 AlN   -15.33 ± 0.4 eV
3 Na2Te + Lu2O3 -> 3 Na2O + Lu2Te3   9.11 ± 0.4 eV
3 Ag2Se + Sc2Te3 -> 3 Ag2Te + Sc2Se3   -2.43 ± 0.4 eV
3 Na2S + 2 GdCl3 -> 6 NaCl + Gd2S3   -5.03 ± 0.4 eV
6 BeBr2 + Zr3N4 -> 2 Be3N2 + 3 ZrBr4   -0.31 ± 0.9 eV
2 BaS + HfCl4 -> 2 BaCl2 + HfS2   -3.06 ± 0.2 eV
3 CdTe + 2 YF3 -> 3 CdF2 + Y2Te3   8.79 ± 0.4 eV
3 MgSe + 2 GaCl3 -> 3 MgCl2 + Ga2Se3   -3.77 ± 0.4 eV
3 ZnO + 2 GaBr3 -> 3 ZnBr2 + Ga2O3   -2.66 ± 0.2 eV